# Relaxed crystal structures (computed, machine-learned potential, ±0.05 eV/atom)

### K12Au21Sn4
Space group Pmmn (No. 59), 74 atoms in the conventional cell, origin choice 2
Cell: a = 12.091 Å, b = 17.985 Å, c = 8.612 Å
K ×8 at 0.0084 0.0792 0.6043; neighbours 4 K at 3.37–3.91 Å, 10 Au at 3.43–3.85 Å, 2 Sn at 3.49–3.53 Å
K ×4 at 0.2500 0.0736 0.8253; neighbours 12 Au at 3.48–3.91 Å, 4 K at 3.49–3.87 Å, 1 Sn at 4.07 Å
K ×4 at 0.2500 0.5876 0.1231; neighbours 10 Au at 3.26–3.83 Å, 4 K at 3.54–3.91 Å, 3 Sn at 3.82–3.88 Å
K ×4 at 0.9986 0.2500 0.3283; neighbours 10 Au at 3.19–3.76 Å, 4 K at 3.54–3.94 Å, 3 Sn at 3.87–3.94 Å
K ×2 at 0.2500 0.7500 0.8896; neighbours 4 K at 3.54 Å, 4 Sn at 3.65–3.71 Å, 9 Au at 3.67–4.13 Å
K ×2 at 0.2500 0.2500 0.0367; neighbours 12 Au at 3.51–3.65 Å, 4 K at 3.66–3.94 Å
Sn ×4 at 0.2500 0.6170 0.5699; neighbours 4 Au at 2.62–2.76 Å, 7 K at 3.53–4.07 Å
Sn ×4 at 0.9383 0.2500 0.7695; neighbours 4 Au at 2.61–2.75 Å, 6 K at 3.49–3.87 Å
Au ×4 at 0.2500 0.1696 0.4180; neighbours 6 Au at 2.78–2.89 Å, 6 K at 3.45–3.91 Å
Au ×8 at 0.1357 0.0856 0.1956; neighbours 6 Au at 2.76–2.81 Å, 6 K at 3.47–3.85 Å
Au ×4 at 0.2500 0.0153 0.4351; neighbours 1 Sn at 2.65 Å, 3 Au at 2.78 Å, 6 K at 3.26–3.57 Å
Au ×4 at 0.1369 0.2500 0.6439; neighbours 1 Sn at 2.63 Å, 3 Au at 2.73–2.78 Å, 6 K at 3.19–3.79 Å
Au ×8 at 0.0921 0.5856 0.7676; neighbours 1 Sn at 2.62 Å, 3 Au at 2.76–2.78 Å, 6 K at 3.26–3.67 Å
Au ×4 at 0.0000 0.0000 0.0000; neighbours 6 Au at 2.74–2.81 Å, 6 K at 3.57–3.69 Å
Au ×8 at 0.0028 0.1520 0.9737; neighbours 1 Sn at 2.61 Å, 3 Au at 2.74–2.78 Å, 6 K at 3.37–3.72 Å
Au ×2 at 0.2500 0.7500 0.4102; neighbours 4 Sn at 2.75 Å, 5 K at 3.76–4.13 Å
Volume 936.4 Å³ per formula unit, formation energy -0.227 eV/atom

---

### K23Au12Sn9
Space group I-42m (No. 121), 88 atoms in the conventional cell
Cell: a = 20.591 Å, c = 6.830 Å
K ×16 at 0.3273 0.5416 0.2559; neighbours 4 Au at 3.19–3.55 Å, 7 K at 3.75–4.93 Å, 3 Sn at 3.75–4.02 Å
K ×16 at 0.1605 0.4012 0.9581; neighbours 2 Au at 3.23–3.44 Å, 4 Sn at 3.60–4.23 Å, 9 K at 3.86–4.93 Å
K ×2 at 0.5000 0.5000 0.0000; neighbours 4 Au at 3.24 Å, 2 Sn at 3.41 Å, 8 K at 4.05 Å
K ×8 at 0.2825 0.2825 0.6422; neighbours 4 Au at 3.34–4.22 Å, 3 Sn at 3.44–3.79 Å, 8 K at 3.80–4.16 Å
K ×4 at 0.0000 0.5000 0.7500; neighbours 10 K at 3.41–4.36 Å, 4 Sn at 3.84 Å
Sn ×2 at 0.0000 0.0000 0.0000; neighbours 4 Au at 2.70 Å, 10 K at 3.41–4.02 Å
Sn ×8 at 0.3356 0.3356 0.1492; neighbours 3 Au at 2.66–2.74 Å, 7 K at 3.44–4.07 Å
Sn ×8 at 0.1669 0.5000 0.5000; neighbours 2 Au at 2.71 Å, 10 K at 3.60–4.23 Å
Au ×8 at 0.9176 0.9176 0.8193; neighbours 2 Sn at 2.66–2.70 Å, 5 K at 3.19–3.55 Å
Au ×16 at 0.2468 0.4081 0.3517; neighbours 2 Sn at 2.71–2.74 Å, 6 K at 3.23–4.22 Å
Volume 1447.9 Å³ per formula unit, formation energy -0.267 eV/atom

---

### KAu4Sn6
Space group Fddd (No. 70), 88 atoms in the conventional cell, origin choice 2
Cell: a = 8.648 Å, b = 9.988 Å, c = 24.030 Å
K ×8 at 0.8750 0.3750 0.3750; neighbours 10 Sn at 3.51–4.08 Å, 8 Au at 3.58–3.63 Å
Sn ×32 at 0.8751 0.1274 0.2401; neighbours 4 Au at 2.78–2.86 Å, 5 Sn at 3.30–3.41 Å, 2 K at 3.51–4.08 Å
Sn ×16 at 0.3750 0.0205 0.8750; neighbours 4 Au at 2.77–2.83 Å, 3 Sn at 2.91–3.41 Å, 1 K at 3.54 Å
Au ×16 at 0.8750 0.8750 0.0678; neighbours 6 Sn at 2.77–2.86 Å, 1 Au at 2.87 Å, 2 K at 3.58 Å
Au ×16 at 0.1250 0.6250 0.9374; neighbours 6 Sn at 2.78–2.83 Å, 1 Au at 2.87 Å, 2 K at 3.63 Å
Volume 259.5 Å³ per formula unit, formation energy -0.209 eV/atom